## Relaxed crystal structures (calculated, from a machine-learned potential, ±6 kJ/mol per atom)

### C
Space group Pnnm (No. 58), 120 atoms in the conventional cell
Cell: a = 9.490 Å, b = 13.166 Å, c = 9.073 Å
C ×4; neighbours 3 C at 1.38–1.47 Å
C ×8; neighbours 4 C at 1.54–1.59 Å
C ×8; neighbours 3 C at 1.30–1.45 Å
C ×8; neighbours 3 C at 1.41–1.57 Å
C ×8; neighbours 3 C at 1.29–1.47 Å
C ×8; neighbours 4 C at 1.53–1.61 Å
C ×8; neighbours 3 C at 1.41–1.61 Å
C ×8; neighbours 4 C at 1.47–1.60 Å
C ×8; neighbours 2 C at 1.29 Å
C ×4; neighbours 3 C at 1.38–1.46 Å
C ×8; neighbours 3 C at 1.38–1.44 Å
C ×8; neighbours 3 C at 1.39–1.45 Å
C ×8; neighbours 3 C at 1.39–1.53 Å
C ×8; neighbours 3 C at 1.39–1.46 Å
C ×8; neighbours 3 C at 1.38–1.54 Å
C ×8; neighbours 3 C at 1.39–1.45 Å
Volume 9.4 Å³ per formula unit, formation energy 68 kJ/mol

---

### RbAgN2O6
Space group P2_1/c (No. 14), 40 atoms in the conventional cell
Cell: a = 8.208 Å, b = 5.007 Å, c = 13.909 Å, β = 95.78 °
Rb ×4; neighbours 10 O at 2.87–3.18 Å
Ag ×4; neighbours 5 O at 2.34–2.71 Å
N ×4; neighbours 3 O at 1.24–1.27 Å
N ×4; neighbours 3 O at 1.24–1.27 Å
O ×4; neighbours 1 N at 1.25 Å, 1 Ag at 2.71 Å, 2 Rb at 2.87–3.08 Å
O ×4; neighbours 1 N at 1.27 Å, 1 Ag at 2.34 Å, 2 Rb at 2.89–3.05 Å
O ×4; neighbours 1 N at 1.24 Å, 2 Rb at 2.91–3.18 Å
O ×4; neighbours 1 N at 1.24 Å, 2 Rb at 2.93–2.97 Å
O ×4; neighbours 1 N at 1.27 Å, 2 Ag at 2.35–2.48 Å, 1 Rb at 3.05 Å
O ×4; neighbours 1 N at 1.25 Å, 1 Ag at 2.54 Å, 1 Rb at 2.96 Å
Volume 142.2 Å³ per formula unit, formation energy -651 kJ/mol

---

### ZrAs2O10
Space group P1 (No. 1), 26 atoms in the conventional cell
Cell: a = 5.474 Å, b = 6.810 Å, c = 12.031 Å, α = 92.83 °, β = 101.14 °, γ = 91.94 °
Zr ×1; neighbours 6 O at 2.01–2.14 Å
Zr ×1; neighbours 6 O at 2.01–2.14 Å
As ×1; neighbours 4 O at 1.67 Å
As ×1; neighbours 4 O at 1.67 Å
As ×1; neighbours 2 O at 1.66 Å
As ×1; neighbours 2 O at 1.66 Å
O ×1; neighbours 1 As at 1.67 Å, 1 Zr at 2.01 Å
O ×1; neighbours 1 As at 1.67 Å, 1 Zr at 2.01 Å
O ×1; neighbours 1 As at 1.67 Å, 1 Zr at 2.05 Å
O ×1; neighbours 1 As at 1.67 Å, 1 Zr at 2.08 Å
O ×1; neighbours 1 As at 1.67 Å, 1 Zr at 2.09 Å
O ×1; neighbours 1 As at 1.67 Å, 1 Zr at 2.06 Å
O ×1; neighbours 1 As at 1.67 Å, 1 Zr at 2.04 Å
O ×1; neighbours 1 As at 1.67 Å, 1 Zr at 2.04 Å
O ×1; neighbours 1 As at 1.66 Å, 1 Zr at 2.14 Å
O ×1; neighbours 1 As at 1.66 Å, 1 Zr at 2.14 Å
O ×1; neighbours 1 As at 1.66 Å, 1 Zr at 2.12 Å
O ×1; neighbours 1 As at 1.66 Å, 1 Zr at 2.12 Å
O ×1; neighbours 1 O at 1.21 Å
O ×1; neighbours 1 O at 1.21 Å
O ×1; neighbours 1 O at 1.21 Å
O ×1; neighbours 1 O at 1.21 Å
O ×1; neighbours 1 O at 1.21 Å
O ×1; neighbours 1 O at 1.21 Å
O ×1; neighbours 1 O at 1.21 Å
O ×1; neighbours 1 O at 1.21 Å
Volume 219.5 Å³ per formula unit, formation energy -1853 kJ/mol

---

### Na3NpH2O6
Space group Fdd2 (No. 43), 96 atoms in the conventional cell
Cell: a = 5.946 Å, b = 20.029 Å, c = 10.174 Å
Na ×8; neighbours 6 O at 2.37–2.46 Å
Na ×16; neighbours 4 O at 2.26–2.33 Å
Np ×8; neighbours 6 O at 1.90–2.31 Å
H ×16; neighbours 1 O at 0.97 Å
O ×16; neighbours 1 Np at 1.90 Å, 2 Na at 2.33–2.46 Å
O ×16; neighbours 1 Np at 1.90 Å, 3 Na at 2.27–2.39 Å
O ×16; neighbours 1 H at 0.97 Å, 2 Na at 2.26–2.37 Å, 1 Np at 2.31 Å
Volume 151.4 Å³ per formula unit, formation energy -2415 kJ/mol

---

### Rb2HgScCl6
Space group Fm-3m (No. 225), 40 atoms in the conventional cell
Cell: a = 10.594 Å
Rb ×8; neighbours 12 Cl at 3.75 Å
Sc ×4; neighbours 6 Cl at 2.47 Å
Hg ×4; neighbours 6 Cl at 2.83 Å
Cl ×24; neighbours 1 Sc at 2.47 Å, 1 Hg at 2.83 Å, 4 Rb at 3.75 Å
Volume 297.2 Å³ per formula unit, formation energy -1842 kJ/mol

---

### TlIn2GaTe4
Space group I222 (No. 23), 16 atoms in the conventional cell
Cell: a = 6.975 Å, b = 8.353 Å, c = 8.367 Å
Tl ×2; neighbours 2 In at 3.49 Å, 4 Te at 3.49 Å
In ×2; neighbours 4 Te at 2.80 Å
In ×2; neighbours 4 Te at 3.48 Å, 2 Tl at 3.49 Å
Ga ×2; neighbours 4 Te at 2.66 Å
Te ×8; neighbours 1 Ga at 2.66 Å, 2 In at 2.80–3.48 Å, 1 Tl at 3.49 Å
Volume 243.7 Å³ per formula unit, formation energy -304 kJ/mol

---

### Pu5Os3
Space group I4/mcm (No. 140), 32 atoms in the conventional cell
Cell: a = 10.842 Å, c = 5.756 Å
Pu ×4; neighbours 4 Os at 2.83 Å, 10 Pu at 2.88–3.51 Å
Pu ×16; neighbours 6 Os at 2.85–3.28 Å, 11 Pu at 3.04–4.66 Å
Os ×4; neighbours 2 Os at 2.88 Å, 8 Pu at 2.91 Å
Os ×8; neighbours 10 Pu at 2.83–3.28 Å
Volume 169.2 Å³ per formula unit, formation energy -70 kJ/mol

---

### Rb3CrO8
Space group I-42m (No. 121), 24 atoms in the conventional cell
Cell: a = 6.933 Å, c = 7.701 Å
Rb ×4; neighbours 12 O at 2.77–3.22 Å
Rb ×2; neighbours 8 O at 2.79–2.95 Å
Cr ×2; neighbours 8 O at 1.88–1.95 Å
O ×8; neighbours 1 O at 1.44 Å, 1 Cr at 1.95 Å, 5 Rb at 2.95–3.22 Å
O ×8; neighbours 1 O at 1.44 Å, 1 Cr at 1.88 Å, 3 Rb at 2.77–2.79 Å
Volume 185.1 Å³ per formula unit, formation energy -1482 kJ/mol


## Relaxed crystal structures (±1.2 kcal/mol per atom)

IrAsTe
Space group P2_13 (No. 198), 12 atoms in the conventional cell
Cell: a = 6.150 Å
Te ×4 at 0.3781 0.6219 0.1219
As ×4 at 0.6225 0.3775 0.8775
Ir ×4 at 0.0111 0.9889 0.4889
Volume 58.1 Å³ per formula unit, formation energy −36 kcal/mol
Same arrangement of atoms: RhAsTe, CoSbS, PtAsS, PdSbAs

Ho9B4O19
Space group P1 (No. 1), 64 atoms in the conventional cell
Cell: a = 7.233 Å, b = 9.226 Å, c = 12.534 Å, α = 79.19 °, β = 81.64 °, γ = 78.81 °
Ho: neighbours 7 to 8 O at 2.14–3.21 Å
B: neighbours 3 O at 1.33–1.41 Å
O: neighbours 0 to 2 B at 1.33–1.41 Å, 1 to 4 Ho at 2.14–3.21 Å
Volume 400.4 Å³ per formula unit, formation energy −2627 kcal/mol

NaNb2O4
Space group P-3m1 (No. 164), 7 atoms in the conventional cell
Cell: a = 2.961 Å, c = 10.510 Å
Na ×1 at 0.0000 0.0000 0.5000
Nb ×2 at 0.3333 0.6667 0.2255
O ×2 at 0.6667 0.3333 0.3502
O ×2 at 0.3333 0.6667 0.8819
Volume 79.8 Å³ per formula unit, formation energy −392 kcal/mol
Same arrangement of atoms: MgV2S4

C2SbNO2F6
Space group P2_1/c (No. 14), 48 atoms in the conventional cell
Cell: a = 8.726 Å, b = 5.378 Å, c = 14.872 Å, β = 100.67 °
Sb ×4 at 0.7026 0.2408 0.4007
C ×4 at 0.3545 0.3559 0.8576
C ×4 at 0.8538 0.9088 0.1685
N ×4 at 0.2035 0.1972 0.3390
O ×4 at 0.0762 0.9109 0.8208
O ×4 at 0.4620 0.2042 0.8752
F ×4 at 0.3272 0.5507 0.2064
F ×4 at 0.7041 0.4340 0.5049
F ×4 at 0.7042 0.9725 0.8307
F ×4 at 0.6707 0.9604 0.4687
F ×4 at 0.3840 0.5904 0.8559
F ×4 at 0.0822 0.7947 0.5798
Volume 171.5 Å³ per formula unit, formation energy −457 kcal/mol

AgLuS2
Space group I4_1/amd (No. 141), 16 atoms in the conventional cell, origin choice 2
Cell: a = 5.348 Å, c = 11.531 Å
Lu ×4 at 0.5000 0.7500 0.8750
Ag ×4 at 0.0000 0.2500 0.8750
S ×8 at 0.0000 0.2500 0.1442
Volume 82.5 Å³ per formula unit, formation energy −140 kcal/mol
Same arrangement of atoms: MgCuO2, NaCeS2, NaNdO2, NaSmO2

Be2CdP
Space group C2 (No. 5), 8 atoms in the conventional cell
Cell: a = 5.307 Å, b = 4.747 Å, c = 5.257 Å, β = 113.49 °
Be ×4 at 0.1283 0.5754 0.7540
Cd ×2 at 0.0000 0.0581 0.5000
P ×2 at 0.0000 0.2910 0.0000
Volume 60.7 Å³ per formula unit, formation energy 13 kcal/mol

Na8Bi5O14
Space group P-1 (No. 2), 54 atoms in the conventional cell
Cell: a = 8.831 Å, b = 8.960 Å, c = 11.424 Å, α = 106.35 °, β = 99.82 °, γ = 110.81 °
Na ×2 at 0.4601 0.6843 0.0216
Na ×1 at 0.0000 0.0000 0.0000
Na ×2 at 0.2313 0.7178 0.2240
Na ×2 at 0.3154 0.3819 0.1740
Na ×2 at 0.3851 0.0138 0.1041
Na ×2 at 0.7049 0.4012 0.2795
Na ×2 at 0.1148 0.4618 0.3676
Na ×2 at 0.5666 0.1427 0.4277
Na ×1 at 0.5000 0.5000 0.5000
Bi ×2 at 0.8535 0.6843 0.1241
Bi ×2 at 0.7867 0.0663 0.2039
Bi ×2 at 0.6196 0.7624 0.3427
Bi ×2 at 0.1911 0.1088 0.3118
Bi ×2 at 0.0341 0.8133 0.4646
O ×2 at 0.7777 0.4949 0.9521
O ×2 at 0.7488 0.8465 0.0466
O ×2 at 0.6147 0.5677 0.1698
O ×2 at 0.5567 0.9126 0.2324
O ×2 at 0.6676 0.1670 0.1077
O ×2 at 0.1229 0.8930 0.1483
O ×2 at 0.9763 0.6090 0.2954
O ×2 at 0.9244 0.9622 0.3087
O ×2 at 0.3868 0.6342 0.3594
O ×2 at 0.0435 0.1997 0.2036
O ×2 at 0.4192 0.2471 0.2960
O ×2 at 0.7180 0.0114 0.5759
O ×2 at 0.7837 0.6898 0.5237
O ×2 at 0.8374 0.2573 0.3945
Volume 386.5 Å³ per formula unit, formation energy −859 kcal/mol

LiCoC2O6
Space group P1 (No. 1), 20 atoms in the conventional cell
Cell: a = 4.903 Å, b = 6.094 Å, c = 7.369 Å, α = 89.63 °, β = 88.68 °, γ = 67.98 °
Li ×1 at 0.5307 0.8666 0.3855
Li ×1 at 0.6563 0.6287 0.8835
Co ×1 at 0.0047 0.0422 0.9768
Co ×1 at 0.3019 0.4589 0.4819
C ×1 at 0.9089 0.4103 0.2291
C ×1 at 0.5574 0.0910 0.7287
C ×1 at 0.0514 0.8802 0.2786
C ×1 at 0.1443 0.6195 0.7754
O ×1 at 0.8595 0.3548 0.0613
O ×1 at 0.4542 0.1453 0.5620
O ×1 at 0.2400 0.9324 0.1802
O ×1 at 0.4032 0.5650 0.7037
O ×1 at 0.7963 0.9371 0.2217
O ×1 at 0.9635 0.5583 0.6919
O ×1 at 0.7017 0.4954 0.3419
O ×1 at 0.4343 0.0009 0.8413
O ×1 at 0.1770 0.3803 0.2604
O ×1 at 0.7934 0.1265 0.7602
O ×1 at 0.1398 0.7847 0.4337
O ×1 at 0.0852 0.7217 0.9308
Volume 102.0 Å³ per formula unit, formation energy −342 kcal/mol